Crystal structures (calculated, ±0.7 kcal/mol per atom)

### Nd2C3O17
Space group P-1 (No. 2), 88 atoms in the conventional cell
Cell: a = 7.488 Å, b = 9.516 Å, c = 19.080 Å, α = 102.30 °, β = 92.85 °, γ = 90.20 °
Nd ×2 at 0.2255 0.9327 0.8033; neighbours 8 O at 2.30–2.59 Å
Nd ×2 at 0.7204 0.3891 0.7015; neighbours 8 O at 2.29–2.61 Å
Nd ×2 at 0.2355 0.4260 0.7961; neighbours 11 O at 2.40–3.16 Å
Nd ×2 at 0.7086 0.8881 0.7078; neighbours 11 O at 2.39–3.14 Å
C ×2 at 0.2290 0.4585 0.6010; neighbours 2 O at 1.15–1.17 Å
C ×2 at 0.7259 0.1205 0.9035; neighbours 2 O at 1.15–1.17 Å
C ×2 at 0.4495 0.6785 0.7900; neighbours 3 O at 1.27–1.29 Å
C ×2 at 0.0365 0.1602 0.7543; neighbours 3 O at 1.27 Å
C ×2 at 0.9076 0.6599 0.7524; neighbours 3 O at 1.28 Å
C ×2 at 0.4920 0.1442 0.7117; neighbours 3 O at 1.28–1.29 Å
O ×2 at 0.2015 0.4819 0.6622; neighbours 1 C at 1.17 Å, 1 Nd at 2.72 Å
O ×2 at 0.2544 0.4356 0.5408; neighbours 1 C at 1.15 Å
O ×2 at 0.7209 0.1760 0.9630; neighbours 1 C at 1.15 Å
O ×2 at 0.7338 0.0643 0.8429; neighbours 1 C at 1.17 Å, 1 Nd at 2.76 Å
O ×2 at 0.4961 0.2556 0.4231; neighbours 2 O at 1.35 Å, 1 Nd at 2.93 Å
O ×2 at 0.5483 0.5923 0.0740; neighbours 2 O at 1.34 Å, 1 Nd at 2.93 Å
O ×2 at 0.9516 0.7909 0.7800; neighbours 1 C at 1.28 Å, 2 Nd at 2.42–2.52 Å
O ×2 at 0.4214 0.0341 0.7279; neighbours 1 C at 1.28 Å, 2 Nd at 2.44–2.57 Å
O ×2 at 0.5201 0.5548 0.7738; neighbours 1 C at 1.27 Å, 2 Nd at 2.44–2.55 Å
O ×2 at 0.9905 0.2678 0.7273; neighbours 1 C at 1.28 Å, 2 Nd at 2.41–2.50 Å
O ×2 at 0.9505 0.5531 0.7802; neighbours 1 C at 1.28 Å, 2 Nd at 2.49–2.53 Å
O ×2 at 0.4162 0.2652 0.7143; neighbours 1 C at 1.28 Å, 2 Nd at 2.41–2.61 Å
O ×2 at 0.5256 0.7974 0.7878; neighbours 1 C at 1.28 Å, 2 Nd at 2.39–2.59 Å
O ×2 at 0.9910 0.0302 0.7270; neighbours 1 C at 1.27 Å, 2 Nd at 2.48–2.53 Å
O ×2 at 0.2863 0.6835 0.8091; neighbours 1 C at 1.29 Å, 2 Nd at 2.44 Å
O ×2 at 0.1415 0.1859 0.8112; neighbours 1 C at 1.29 Å, 2 Nd at 2.47 Å
O ×2 at 0.8071 0.6361 0.6941; neighbours 1 C at 1.29 Å, 2 Nd at 2.47 Å
O ×2 at 0.6550 0.1336 0.6924; neighbours 1 C at 1.29 Å, 2 Nd at 2.45 Å
O ×2 at 0.0394 0.8062 0.6129; neighbours 1 O at 1.21 Å, 1 Nd at 3.14 Å
O ×2 at 0.2580 0.9682 0.5156; neighbours 1 O at 1.21 Å
O ×2 at 0.7450 0.8068 0.9309; neighbours 1 O at 1.21 Å
O ×2 at 0.8664 0.5035 0.9363; neighbours 1 O at 1.21 Å
O ×2 at 0.1665 0.0009 0.9226; neighbours 1 O at 1.33 Å, 1 Nd at 2.30 Å
O ×2 at 0.3406 0.0253 0.9178; neighbours 1 O at 1.33 Å, 1 Nd at 2.30 Å
O ×2 at 0.6345 0.3781 0.5830; neighbours 1 O at 1.33 Å, 1 Nd at 2.30 Å
O ×2 at 0.8087 0.3495 0.5857; neighbours 1 O at 1.33 Å, 1 Nd at 2.29 Å
O ×2 at 0.3017 0.4840 0.9232; neighbours 1 O at 1.34 Å, 1 Nd at 2.40 Å
O ×2 at 0.4897 0.3338 0.8596; neighbours 1 O at 1.36 Å, 1 Nd at 2.47 Å
O ×2 at 0.4608 0.7318 0.6432; neighbours 1 O at 1.35 Å, 1 Nd at 2.48 Å
O ×2 at 0.6487 0.8309 0.5807; neighbours 1 O at 1.35 Å, 1 Nd at 2.39 Å
O ×2 at 0.3893 0.2541 0.0584; neighbours 1 O at 1.21 Å
O ×2 at 0.0850 0.6006 0.1058; neighbours 1 O at 1.21 Å, 1 Nd at 3.16 Å
O ×2 at 0.9560 0.2918 0.4386; neighbours 1 O at 1.21 Å
O ×2 at 0.7042 0.9327 0.4349; neighbours 1 O at 1.21 Å
Volume 331.7 Å³ per formula unit, formation energy -724 kcal/mol

---

### NdCO4
Space group P-6 (No. 174), 108 atoms in the conventional cell
Cell: a = 12.420 Å, c = 9.656 Å
Nd ×6 at 0.4506 0.5542 0.7513; neighbours 11 O at 2.43–3.30 Å
Nd ×6 at 0.7706 0.8869 0.7436; neighbours 10 O at 2.43–3.15 Å
Nd ×6 at 0.4347 0.2172 0.7524; neighbours 10 O at 2.42–3.25 Å
C ×3 at 0.9739 0.8046 0.0000; neighbours 3 O at 1.28 Å
C ×3 at 0.5288 0.8314 0.0000; neighbours 3 O at 1.28–1.29 Å
C ×3 at 0.5041 0.3660 0.0000; neighbours 3 O at 1.28 Å
C ×3 at 0.9040 0.7955 0.5000; neighbours 3 O at 1.28 Å
C ×3 at 0.6409 0.5056 0.5000; neighbours 3 O at 1.28–1.29 Å
C ×3 at 0.5298 0.6991 0.5000; neighbours 3 O at 1.28 Å
O ×3 at 0.0785 0.9067 0.0000; neighbours 1 C at 1.28 Å, 2 Nd at 2.55 Å
O ×6 at 0.9252 0.7546 0.8837; neighbours 1 C at 1.28 Å, 2 Nd at 2.47 Å
O ×3 at 0.4269 0.8358 0.0000; neighbours 1 C at 1.29 Å, 2 Nd at 2.49 Å
O ×6 at 0.5772 0.8319 0.8831; neighbours 1 C at 1.28 Å, 3 Nd at 2.50–3.25 Å
O ×3 at 0.4983 0.2593 0.0000; neighbours 1 C at 1.29 Å, 2 Nd at 2.49 Å
O ×6 at 0.5042 0.4145 0.8834; neighbours 1 C at 1.28 Å, 3 Nd at 2.50–3.25 Å
O ×3 at 0.0232 0.8581 0.5000; neighbours 1 C at 1.28 Å, 2 Nd at 2.55 Å
O ×6 at 0.8447 0.7642 0.3845; neighbours 1 C at 1.28 Å, 3 Nd at 2.47–3.15 Å
O ×3 at 0.7473 0.5103 0.5000; neighbours 1 C at 1.29 Å, 2 Nd at 2.51 Å
O ×6 at 0.5922 0.5054 0.3835; neighbours 1 C at 1.28 Å, 2 Nd at 2.47–2.49 Å
O ×3 at 0.4288 0.5930 0.5000; neighbours 1 C at 1.29 Å, 2 Nd at 2.51 Å
O ×6 at 0.5788 0.7481 0.3838; neighbours 1 C at 1.28 Å, 3 Nd at 2.46–3.30 Å
O ×2 at 0.3333 0.6667 0.7495; neighbours 3 Nd at 2.47 Å
O ×2 at 0.0000 0.0000 0.7517; neighbours 3 Nd at 2.47 Å
O ×2 at 0.6667 0.3333 0.7481; neighbours 3 Nd at 2.50 Å
O ×6 at 0.3373 0.3368 0.6836; neighbours 3 Nd at 2.43–2.45 Å
O ×6 at 0.3298 0.9998 0.8150; neighbours 3 Nd at 2.42–2.44 Å
Volume 71.7 Å³ per formula unit, formation energy -318 kcal/mol
Same arrangement of atoms: SmCO4

Polymorphs of CaNdMn2O6 (±7 meV/atom)

A) Pm, 108.8 Å³ per formula unit, relative energy 0 meV/atom; a = 7.583 Å, b = 7.561 Å, c = 11.967 Å, β = 108.0 °
   Ca: 10 O at 2.34–3.12 Å
   Nd: 12 O at 2.34–3.24 Å
   Mn: 6 O at 1.92–1.95 Å
   O: 2 Mn at 1.92–1.95 Å, 1 to 2 Ca at 2.34–3.12 Å, 2 Nd at 2.34–3.24 Å
B) Pmn2_1, 108.7 Å³ per formula unit, relative energy 1 meV/atom; a = 7.557 Å, b = 5.392 Å, c = 5.338 Å
   Ca: 10 O at 2.34–3.03 Å
   Nd: 12 O at 2.34–3.22 Å
   Mn: 6 O at 1.93–1.95 Å
   O: 2 Mn at 1.93–1.95 Å, 2 Nd at 2.34–3.22 Å, 1 to 2 Ca at 2.34–3.03 Å
C) P1, 108.9 Å³ per formula unit, relative energy 3 meV/atom; a = 5.346 Å, b = 5.390 Å, c = 22.679 Å, α = 90.0 °, β = 90.0 °, γ = 90.0 °
   Ca: 10 O at 2.34–3.05 Å
   Nd: 12 O at 2.34–3.26 Å
   Mn: 6 O at 1.88–1.98 Å
   O: 2 Mn at 1.88–1.98 Å, 0 to 4 Nd at 2.34–3.26 Å, 0 to 4 Ca at 2.34–3.05 Å
D) Pmc2_1, 108.8 Å³ per formula unit, relative energy 1 meV/atom; a = 7.561 Å, b = 16.021 Å, c = 5.388 Å
   Ca: 10 O at 2.34–3.08 Å
   Nd: 12 O at 2.34–3.23 Å
   Mn: 6 O at 1.91–1.95 Å
   O: 2 Mn at 1.91–1.95 Å, 1 to 3 Ca at 2.34–3.08 Å, 1 to 3 Nd at 2.34–3.23 Å

Crystal structures (±0.05 eV per atom)

CaNdMn2O6
Space group Pmc2_1 (No. 26), 60 atoms in the conventional cell
Cell: a = 7.561 Å, b = 16.021 Å, c = 5.388 Å
Ca ×2 at 0.5000 0.0842 0.5390; neighbours 10 O at 2.34–3.08 Å
Ca ×2 at 0.0000 0.2525 0.9580; neighbours 10 O at 2.35–3.04 Å
Ca ×2 at 0.5000 0.4209 0.5420; neighbours 10 O at 2.35–3.04 Å
Nd ×2 at 0.0000 0.9168 0.9635; neighbours 12 O at 2.34–3.18 Å
Nd ×2 at 0.5000 0.2472 0.0369; neighbours 12 O at 2.35–3.20 Å
Nd ×2 at 0.0000 0.4122 0.4602; neighbours 12 O at 2.36–3.23 Å
Mn ×4 at 0.7477 0.9163 0.4995; neighbours 6 O at 1.91–1.95 Å
Mn ×4 at 0.2516 0.2507 0.5004; neighbours 6 O at 1.92–1.95 Å
Mn ×4 at 0.7477 0.4173 0.9991; neighbours 6 O at 1.92–1.95 Å
O ×2 at 0.5000 0.9397 0.4821; neighbours 2 Mn at 1.91 Å, 3 Ca at 2.34–3.03 Å, 1 Nd at 3.01 Å
O ×4 at 0.7937 0.9891 0.2175; neighbours 2 Mn at 1.95 Å, 2 Nd at 2.38–2.54 Å, 1 Ca at 2.69 Å
O ×2 at 0.0000 0.1074 0.0155; neighbours 2 Mn at 1.95 Å, 1 Ca at 2.35 Å, 3 Nd at 2.45–3.07 Å
O ×4 at 0.2893 0.1543 0.2877; neighbours 2 Mn at 1.94 Å, 1 Ca at 2.37 Å, 2 Nd at 2.56–2.64 Å
O ×4 at 0.2869 0.1791 0.7857; neighbours 2 Mn at 1.93 Å, 2 Nd at 2.37–3.18 Å, 2 Ca at 2.58–2.64 Å
O ×2 at 0.0000 0.2281 0.5135; neighbours 2 Mn at 1.94 Å, 2 Nd at 2.34–2.96 Å, 2 Ca at 2.43–3.02 Å
O ×2 at 0.5000 0.2755 0.4828; neighbours 2 Mn at 1.92 Å, 2 Ca at 2.35–3.08 Å, 2 Nd at 2.44–3.02 Å
O ×4 at 0.7884 0.3206 0.2096; neighbours 2 Mn at 1.94 Å, 1 Ca at 2.36 Å, 2 Nd at 2.56–2.65 Å
O ×4 at 0.7858 0.3465 0.7123; neighbours 2 Mn at 1.93 Å, 2 Nd at 2.36–3.20 Å, 2 Ca at 2.58–2.63 Å
O ×2 at 0.5000 0.3925 0.9844; neighbours 2 Mn at 1.92 Å, 1 Nd at 2.35 Å, 3 Ca at 2.43–3.04 Å
O ×2 at 0.0000 0.4413 0.0117; neighbours 2 Mn at 1.95 Å, 3 Nd at 2.36–3.01 Å, 1 Ca at 3.04 Å
O ×4 at 0.2820 0.4853 0.2933; neighbours 2 Mn at 1.93 Å, 2 Ca at 2.36–2.61 Å, 2 Nd at 2.59–3.23 Å
Volume 108.8 Å³ per formula unit, formation energy -27.94 eV per formula unit

---

ZrSe4Cl6
Space group P4_2/ncm (No. 138), 44 atoms in the conventional cell, origin choice 2
Cell: a = 10.750 Å, c = 10.405 Å
Zr ×4 at 0.0000 0.5000 0.5000; neighbours 6 Cl at 2.42–2.48 Å
Se ×8 at 0.6064 0.3936 0.5000; neighbours 2 Se at 2.30 Å
Se ×8 at 0.4108 0.4108 0.4129; neighbours 2 Se at 2.30 Å
Cl ×16 at 0.1664 0.5631 0.3478; neighbours 1 Zr at 2.48 Å
Cl ×8 at 0.1420 0.3580 0.6053; neighbours 1 Zr at 2.42 Å
Volume 300.6 Å³ per formula unit, formation energy -11.52 eV per formula unit

---

CaPbO3
Space group Pnma (No. 62), 20 atoms in the conventional cell
Cell: a = 5.868 Å, b = 8.094 Å, c = 5.627 Å
Ca ×4 at 0.0608 0.2500 0.4822; neighbours 8 O at 2.32–2.92 Å
Pb ×4 at 0.0000 0.0000 0.0000; neighbours 6 O at 2.15–2.16 Å
O ×8 at 0.3040 0.4354 0.1913; neighbours 2 Pb at 2.15 Å, 3 Ca at 2.34–2.92 Å
O ×4 at 0.4440 0.2500 0.6233; neighbours 2 Pb at 2.16 Å, 2 Ca at 2.32–2.38 Å
Volume 66.8 Å³ per formula unit, formation energy -9.87 eV per formula unit

---

HNSeO4
Space group P2_12_12_1 (No. 19), 28 atoms in the conventional cell
Cell: a = 4.898 Å, b = 7.533 Å, c = 10.194 Å
H ×4 at 0.4086 0.6606 0.8621; neighbours 1 O at 0.98 Å
Se ×4 at 0.7812 0.8351 0.8292; neighbours 3 O at 1.61–1.83 Å
N ×4 at 0.5887 0.3075 0.8765; neighbours 2 O at 1.14–1.52 Å
O ×4 at 0.6314 0.9279 0.6796; neighbours 1 N at 1.52 Å, 1 Se at 1.83 Å
O ×4 at 0.1845 0.1261 0.0339; neighbours 1 N at 1.14 Å
O ×4 at 0.9136 0.6536 0.7756; neighbours 1 Se at 1.61 Å
O ×4 at 0.4707 0.7726 0.9020; neighbours 1 H at 0.98 Å, 1 Se at 1.76 Å
Volume 94.0 Å³ per formula unit, formation energy -3.51 eV per formula unit

---

CsYP4O12
Space group P2_1/c (No. 14), 72 atoms in the conventional cell
Cell: a = 10.202 Å, b = 8.833 Å, c = 12.792 Å, β = 123.66 °
Cs ×4 at 0.2192 0.5648 0.0415; neighbours 14 O at 3.05–3.80 Å
Y ×4 at 0.6835 0.7271 0.6808; neighbours 8 O at 2.29–2.40 Å
P ×4 at 0.6113 0.4080 0.2574; neighbours 4 O at 1.48–1.60 Å
P ×4 at 0.3283 0.6733 0.3695; neighbours 4 O at 1.48–1.61 Å
P ×4 at 0.9708 0.4736 0.7141; neighbours 4 O at 1.48–1.60 Å
P ×4 at 0.1984 0.1096 0.0268; neighbours 4 O at 1.48–1.60 Å
O ×4 at 0.9607 0.5465 0.5949; neighbours 2 P at 1.60 Å
O ×4 at 0.9219 0.5848 0.7737; neighbours 1 P at 1.49 Å, 1 Y at 2.39 Å, 2 Cs at 3.07–3.63 Å
O ×4 at 0.2802 0.7925 0.2590; neighbours 2 P at 1.60 Å, 1 Cs at 3.20 Å
O ×4 at 0.5759 0.5421 0.1763; neighbours 1 P at 1.48 Å, 1 Y at 2.30 Å, 1 Cs at 3.05 Å
O ×4 at 0.4322 0.7458 0.4935; neighbours 1 P at 1.48 Å, 1 Y at 2.35 Å, 1 Cs at 3.06 Å
O ×4 at 0.1286 0.4049 0.7957; neighbours 1 P at 1.48 Å, 1 Y at 2.37 Å, 1 Cs at 3.08 Å
O ×4 at 0.4786 0.3221 0.2448; neighbours 1 P at 1.48 Å, 1 Y at 2.36 Å, 2 Cs at 3.28–3.58 Å
O ×4 at 0.1614 0.2121 0.0991; neighbours 1 P at 1.48 Å, 1 Y at 2.40 Å, 2 Cs at 3.33–3.80 Å
O ×4 at 0.2976 0.1688 0.9847; neighbours 1 P at 1.48 Å, 1 Y at 2.29 Å, 1 Cs at 3.75 Å
O ×4 at 0.3738 0.5298 0.3379; neighbours 1 P at 1.48 Å, 1 Y at 2.32 Å, 1 Cs at 3.21 Å
O ×4 at 0.1591 0.8424 0.8494; neighbours 2 P at 1.60 Å, 1 Cs at 3.28 Å
O ×4 at 0.2677 0.9520 0.0992; neighbours 2 P at 1.59 Å, 1 Cs at 3.48 Å
Volume 239.9 Å³ per formula unit, formation energy -50.60 eV per formula unit

---

Pm2RhAg
Space group Fm-3m (No. 225), 16 atoms in the conventional cell
Cell: a = 7.115 Å
Pm ×8 at 0.2500 0.2500 0.2500; neighbours 4 Rh at 3.08 Å, 4 Ag at 3.08 Å, 6 Pm at 3.56 Å
Ag ×4 at 0.5000 0.0000 0.0000; neighbours 8 Pm at 3.08 Å, 6 Rh at 3.56 Å
Rh ×4 at 0.5000 0.5000 0.0000; neighbours 8 Pm at 3.08 Å, 6 Ag at 3.56 Å
Volume 90.0 Å³ per formula unit, formation energy -1.89 eV per formula unit
Same arrangement of atoms: Sc2AgSn, TiWTl2, FeRu2Sn, Sc2AgCd

Crystal structures (±0.7 kcal/mol per atom)

Sr3CaNdMn5O15
Space group C2 (No. 5), 100 atoms in the conventional cell
Cell: a = 17.711 Å, b = 5.390 Å, c = 13.099 Å, β = 119.63 °
Sr ×4 at 0.7994 0.6054 0.6999
Sr ×4 at 0.7000 0.0940 0.8028
Sr ×4 at 0.4003 0.5980 0.6014
Ca ×4 at 0.4029 0.6044 0.0982
Nd ×2 at 0.5000 0.0965 0.5000
Nd ×2 at 0.0000 0.6097 0.0000
Mn ×4 at 0.3992 0.5982 0.3480
Mn ×4 at 0.5014 0.0996 0.7515
Mn ×4 at 0.7003 0.1014 0.5498
Mn ×4 at 0.1004 0.1035 0.1490
Mn ×4 at 0.2993 0.0987 0.9513
O ×4 at 0.5369 0.8596 0.1760
O ×4 at 0.6375 0.3509 0.5816
O ×4 at 0.3476 0.8609 0.3885
O ×4 at 0.2333 0.3263 0.9852
O ×4 at 0.4443 0.3532 0.7909
O ×4 at 0.1564 0.8538 0.1074
O ×4 at 0.2564 0.3461 0.5119
O ×4 at 0.4587 0.3297 0.3213
O ×4 at 0.3676 0.8601 0.9222
O ×4 at 0.5576 0.8316 0.7200
O ×4 at 0.2986 0.5537 0.2003
O ×4 at 0.4031 0.0597 0.5997
O ×2 at 0.0000 0.0481 0.0000
O ×4 at 0.2001 0.1418 0.2975
O ×2 at 0.5000 0.6536 0.5000
O ×4 at 0.4002 0.1627 0.0993
Volume 271.7 Å³ per formula unit, formation energy −1523 kcal/mol

CaNd2Mn2Ti2O12
Space group P1 (No. 1), 19 atoms in the conventional cell
Cell: a = 5.307 Å, b = 5.328 Å, c = 7.554 Å, α = 89.78 °, β = 89.99 °, γ = 89.55 °
Ca ×1 at 0.9982 0.9708 0.2497
Nd ×1 at 0.0099 0.0302 0.7494
Nd ×1 at 0.5066 0.4658 0.2498
Ti ×1 at 0.0040 0.5038 0.9845
Ti ×1 at 0.5023 0.9877 0.5135
Mn ×1 at 0.0026 0.4980 0.4995
Mn ×1 at 0.5019 0.9956 0.0013
O ×1 at 0.9416 0.4981 0.7457
O ×1 at 0.7776 0.2129 0.0334
O ×1 at 0.7868 0.2180 0.4675
O ×1 at 0.7205 0.7259 0.0471
O ×1 at 0.7269 0.7192 0.4536
O ×1 at 0.5646 0.9806 0.7540
O ×1 at 0.4387 0.0154 0.2459
O ×1 at 0.2712 0.2743 0.5303
O ×1 at 0.2757 0.2713 0.9701
O ×1 at 0.2040 0.7867 0.5213
O ×1 at 0.2105 0.7954 0.9792
O ×1 at 0.0669 0.5001 0.2543
Volume 213.6 Å³ per formula unit, formation energy −1322 kcal/mol